Relaxed crystal structures (calculated, ±0.7 kcal/mol per atom)

Ni6OF11
Space group C2 (No. 5), 36 atoms in the conventional cell
Cell: a = 8.980 Å, b = 6.502 Å, c = 7.252 Å, β = 112.12 °
Ni ×4 at 0.6614 0.0058 0.1616; neighbours 1 O at 1.92 Å, 5 F at 2.00–2.02 Å
Ni ×4 at 0.6676 0.0021 0.6662; neighbours 6 F at 1.98–2.00 Å
Ni ×2 at 0.5000 0.5012 0.5000; neighbours 6 F at 1.99 Å
Ni ×2 at 0.5000 0.4859 0.0000; neighbours 1 O at 1.90 Å, 5 F at 2.01 Å
O ×2 at 0.5000 0.1935 0.0000; neighbours 3 Ni at 1.90–1.92 Å
F ×4 at 0.3310 0.3070 0.3303; neighbours 3 Ni at 1.98–2.02 Å
F ×4 at 0.8993 0.9995 0.7019; neighbours 3 Ni at 1.99–2.01 Å
F ×4 at 0.5647 0.0017 0.3688; neighbours 3 Ni at 2.00 Å
F ×4 at 0.2327 0.9982 0.0363; neighbours 3 Ni at 2.00 Å
F ×4 at 0.6676 0.6977 0.6663; neighbours 3 Ni at 1.98–2.01 Å
F ×2 at 0.5000 0.7951 0.0000; neighbours 3 Ni at 2.01 Å
Volume 196.2 Å³ per formula unit, formation energy −876 kcal/mol

Ni3OF5
Space group C2/m (No. 12), 36 atoms in the conventional cell
Cell: a = 8.883 Å, b = 6.595 Å, c = 7.139 Å, β = 111.45 °
Ni ×4 at 0.1718 0.5000 0.1595; neighbours 1 O at 1.89 Å, 5 F at 2.00–2.02 Å
Ni ×4 at 0.1665 0.5000 0.6767; neighbours 1 O at 1.92 Å, 5 F at 2.00–2.04 Å
Ni ×2 at 0.5000 0.5000 0.5000; neighbours 6 F at 1.95–2.00 Å
Ni ×2 at 0.5000 0.5000 0.0000; neighbours 2 O at 1.97 Å, 4 F at 1.99 Å
O ×4 at 0.7305 0.5000 0.0351; neighbours 3 Ni at 1.89–1.97 Å
F ×8 at 0.8339 0.8027 0.3338; neighbours 3 Ni at 2.00 Å
F ×4 at 0.3983 0.5000 0.7005; neighbours 3 Ni at 1.95–2.00 Å
F ×4 at 0.0697 0.5000 0.3701; neighbours 3 Ni at 2.00–2.04 Å
F ×4 at 0.0000 0.6957 0.0000; neighbours 3 Ni at 2.01 Å
Volume 97.3 Å³ per formula unit, formation energy −402 kcal/mol